Mixtures of solids and their lowest-energy products at 0 K (computed, from a machine-learned potential)

HgBr2 + MnBr2: no products of lower energy found

AsF3 + V -> As + VF3
Formation energies (kJ/mol): AsF3 -869; V 0; As 0; VF3 -1222.
ΔE = 1×(0) + 1×(-1222) − 1×(-869) − 1×(0) = -353 ± 10 kJ/mol

HoCl3 + CaCl2: no products of lower energy found

Cs2O + 2 H2O -> CsH3O2 + CsHO
Formation energies (kJ/mol): Cs2O -339; H2O -323; CsH3O2 -792; CsHO -429.
ΔE = 1×(-792) + 1×(-429) − 1×(-339) − 2×(-323) = -236 ± 30 kJ/mol

3 NiCl2 + 2 Dy -> 3 Ni + 2 DyCl3
Formation energies (kJ/mol): NiCl2 -312.4; Dy 0.0; Ni 0.0; DyCl3 -1012.6.
ΔE = 3×(0.0) + 2×(-1012.6) − 3×(-312.4) − 2×(0.0) ≈ -1088 ± 20 kJ/mol

SrCl2 + CdCl2: no products of lower energy found


Hg2Br2 + EuBr2: no products of lower energy found
Ge3N4 + 4 Tb -> 3 Ge + 4 TbN   -13.44 ± 0.9 eV
CCl4 + Zr -> C + ZrCl4   -8.78 ± 0.12 eV
SbF5 + CsF -> CsSbF6   -2.38 ± 0.06 eV
In2O3 + Au: no products of lower energy found
2 FeS + Hf -> 2 Fe + HfS2   -3.48 ± 0.17 eV


Crystal structures of HgBr2 (±7 meV/atom)

A) Cmc2_1, 94.9 Å³ per formula unit, energy above the lowest 0 meV/atom; a = 4.574 Å, b = 6.761 Å, c = 12.273 Å
   Hg (0.000, 0.168, 0.500): 6 Br at 2.45–3.20 Å
   Br (0.000, 0.104, 0.868): 3 Hg at 2.45–3.20 Å
   Br (0.000, 0.559, 0.132): 3 Hg at 2.45–3.20 Å

B) C2/m, 94.9 Å³ per formula unit, energy above the lowest 1 meV/atom; a = 6.719 Å, b = 4.626 Å, c = 6.169 Å, β = 98.3 °
   Hg (0.000, 0.000, 0.000): 6 Br at 2.45–3.19 Å
   Br (0.189, 0.500, 0.737): 3 Hg at 2.45–3.19 Å